# Lowest-energy products of mixtures of solids, 0 K (computed, from a machine-learned potential)

2 WO2 + 2 Cs → W + Cs2WO4   -4.16 ± 0.16 eV
SbBr3 + W: no products of lower energy found
PuF4 + CeF4: no products of lower energy found

* * *

# Solid-state reactions, energies at 0 K

3 WO3 + La2O3 → La2W3O12
Formation energies (eV): WO3 -8.819; La2O3 -18.572; La2W3O12 -47.645.
ΔE = 1×(-47.645) − 3×(-8.819) − 1×(-18.572) ≈ -2.62 ± 0.3 eV

SbF3 + 2 RbF → Rb2SbF5
Formation energies (eV): SbF3 -9.67; RbF -5.78; Rb2SbF5 -22.02.
ΔE = 1×(-22.02) − 1×(-9.67) − 2×(-5.78) = -0.79 ± 0.06 eV

* * *

# Lowest-energy products of mixtures of solids, 0 K

3 WO2 + 5 Er2O3 ⟶ W + Er10W2O21   -49 ± 15 kcal/mol
14 PtI2 + NbI5 ⟶ 11 PtI3 + NbPt3   -23 ± 7 kcal/mol
Tb2Se3 + Er2Se3: no products of lower energy found
3 TaI5 + 8 Tl ⟶ Ta3I7 + 8 TlI   -155 ± 12 kcal/mol
13 CeS2 + 6 Mo ⟶ 6 Ce2S3 + CeMo6S8   -171 ± 30 kcal/mol
Tm2O3 + PuO2: no products of lower energy found

* * *

2 WO2 + OsO2 -> Os + 2 WO3
Formation energies (kJ/mol): WO2 -593.3; OsO2 -285.0; Os 0.0; WO3 -850.9.
ΔE = 1×(0.0) + 2×(-850.9) − 2×(-593.3) − 1×(-285.0) ≈ -230 ± 17 kJ/mol

EuS + Nd2S3 -> Nd2EuS4
Formation energies (kJ/mol): EuS -478; Nd2S3 -1168; Nd2EuS4 -1655.
ΔE = 1×(-1655) − 1×(-478) − 1×(-1168) = -9 ± 15 kJ/mol

AsI3 + GeI4: no products of lower energy found

CrI3 + TcI4: no products of lower energy found

2 YF3 + 5 AuF3 -> Y2Au5F21
Formation energies (kJ/mol): YF3 -1734.3; AuF3 -370.2; Y2Au5F21 -5391.5.
ΔE = 1×(-5391.5) − 2×(-1734.3) − 5×(-370.2) ≈ -72 ± 20 kJ/mol

11 USe3 + 13 Rb2Se -> 26 RbSe + U11Se20
Formation energies (kJ/mol): USe3 -482.41; Rb2Se -361.63; RbSe -216.27; U11Se20 -4836.85.
ΔE = 26×(-216.27) + 1×(-4836.85) − 11×(-482.41) − 13×(-361.63) ≈ -452 ± 120 kJ/mol

6 TlCl + 2 PbCl4 -> Tl2Cl3 + 3 TlCl2 + TlPb2Cl5
Formation energies (kJ/mol): TlCl -202.5; PbCl4 -346.2; Tl2Cl3 -486.5; TlCl2 -270.6; TlPb2Cl5 -935.1.
ΔE = 1×(-486.5) + 3×(-270.6) + 1×(-935.1) − 6×(-202.5) − 2×(-346.2) ≈ -326 ± 15 kJ/mol

SbCl3 + PtCl2: no products of lower energy found

* * *

# W2O5 polymorphs (±5 kJ/mol)

a) Cmcm, 94.3 Å³ per formula unit, energy above the lowest 92.0 kJ/mol
   W: 6 O at 1.77–2.15 Å
   O: 2 W at 1.87 Å
   O: 2 W at 1.77–2.15 Å
   O: 3 W at 2.00–2.09 Å

b) Cmmm, 91.6 Å³ per formula unit, energy above the lowest 0.0 kJ/mol
   W: 6 O at 1.86–2.13 Å
   O: 3 W at 1.97–2.13 Å
   O: 2 W at 1.89 Å
   O: 2 W at 1.86 Å

c) P-1, 102.5 Å³ per formula unit, energy above the lowest 100.9 kJ/mol
   W: 6 O at 1.79–2.19 Å
   W: 4 O at 1.74–2.06 Å, 1 W at 2.68 Å
   O: 2 W at 1.79–2.04 Å
   O: 2 W at 1.82–2.01 Å
   O: 2 W at 1.74–2.19 Å
   O: 2 W at 1.79–2.06 Å
   O: 2 W at 1.86 Å
   O: 2 W at 1.88 Å

d) Pbam, 109.5 Å³ per formula unit, energy above the lowest 113.3 kJ/mol
   W: 5 O at 1.78–2.01 Å
   O: 2 W at 1.89 Å
   O: 2 W at 1.78–2.01 Å
   O: 2 W at 1.87 Å

* * *

# Lowest-energy products of mixtures of solids, 0 K

WO3 + 3 Mg → W + 3 MgO   -9.95 ± 0.14 eV
4 MnO2 + 2 Rh → Mn3O4 + MnRh2O4   -1.59 ± 0.3 eV
3 TiTe2 + 4 Er → 3 Ti + 2 Er2Te3   -9.30 ± 0.5 eV
Er2Se3 + CeSe2: no products of lower energy found
BI3 + IrI3: no products of lower energy found
KI + Tl: no products of lower energy found